# Relaxed crystal structure (calculated, machine-learned potential, ±5 kJ/mol per atom)

Ho2CuZnSi2
Space group Pmm2 (No. 25), 6 atoms in the conventional cell
Cell: a = 3.932 Å, b = 4.066 Å, c = 7.050 Å
Ho ×1 at 0.5000 0.5000 0.0052; neighbours 2 Cu at 3.03 Å, 6 Si at 3.06–3.13 Å, 4 Zn at 3.07 Å, 8 Ho at 3.93–4.13 Å
Ho ×1 at 0.5000 0.0000 0.4956; neighbours 6 Si at 3.01–3.06 Å, 4 Cu at 3.05 Å, 2 Zn at 3.10 Å, 8 Ho at 3.93–4.13 Å
Zn ×1 at 0.0000 0.0000 0.8348; neighbours 3 Si at 2.38 Å, 6 Ho at 3.07–3.10 Å
Cu ×1 at 0.0000 0.5000 0.3318; neighbours 3 Si at 2.31 Å, 6 Ho at 3.03–3.05 Å
Si ×1 at 0.0000 0.0000 0.1724; neighbours 2 Cu at 2.32 Å, 1 Zn at 2.38 Å, 6 Ho at 3.01–3.06 Å
Si ×1 at 0.0000 0.5000 0.6601; neighbours 1 Cu at 2.31 Å, 2 Zn at 2.38 Å, 6 Ho at 3.06–3.13 Å
Volume 112.7 Å³ per formula unit, formation energy -386 kJ/mol

# Relaxed crystal structure (±0.03 eV/atom)

Cu16I19
Space group Cm (No. 8), 70 atoms in the conventional cell
Cell: a = 7.264 Å, b = 4.193 Å, c = 65.666 Å, β = 92.10 °
Cu ×2 at 0.1573 0.5000 0.9301; neighbours 4 I at 2.49–2.60 Å
Cu ×2 at 0.2916 0.0000 0.8301; neighbours 4 I at 2.48–2.61 Å
Cu ×2 at 0.4285 0.5000 0.7298; neighbours 4 I at 2.57–2.65 Å
Cu ×2 at 0.2453 0.0000 0.6757; neighbours 4 I at 2.58–2.61 Å
Cu ×2 at 0.0621 0.5000 0.6220; neighbours 4 I at 2.59 Å
Cu ×2 at 0.3787 0.5000 0.5683; neighbours 4 I at 2.59 Å
Cu ×2 at 0.1949 0.0000 0.5147; neighbours 4 I at 2.59 Å
Cu ×2 at 0.0107 0.5000 0.4610; neighbours 4 I at 2.59 Å
Cu ×2 at 0.3263 0.5000 0.4075; neighbours 4 I at 2.59 Å
Cu ×2 at 0.1417 0.0000 0.3539; neighbours 4 I at 2.59 Å
Cu ×2 at 0.4570 0.0000 0.3003; neighbours 4 I at 2.59 Å
Cu ×2 at 0.2721 0.5000 0.2467; neighbours 4 I at 2.59 Å
Cu ×2 at 0.0867 0.0000 0.1930; neighbours 4 I at 2.59 Å
Cu ×2 at 0.4011 0.0000 0.1393; neighbours 4 I at 2.58–2.60 Å
Cu ×2 at 0.2156 0.5000 0.0856; neighbours 4 I at 2.57–2.60 Å
Cu ×2 at 0.0297 0.0000 0.0309; neighbours 4 I at 2.47–2.63 Å
I ×2 at 0.0160 0.0000 0.9932; neighbours 1 Cu at 2.47 Å
I ×2 at 0.3290 0.0000 0.9446; neighbours 3 Cu at 2.60 Å
I ×2 at 0.1447 0.5000 0.8922; neighbours 1 Cu at 2.49 Å
I ×2 at 0.4631 0.5000 0.8450; neighbours 3 Cu at 2.61 Å
I ×2 at 0.0995 0.5000 0.7429; neighbours 3 Cu at 2.57 Å
I ×2 at 0.2796 0.0000 0.7923; neighbours 1 Cu at 2.48 Å
I ×2 at 0.2334 0.0000 0.6359; neighbours 4 Cu at 2.59–2.61 Å
I ×2 at 0.4165 0.5000 0.6894; neighbours 4 Cu at 2.58–2.65 Å
I ×2 at 0.3663 0.5000 0.5287; neighbours 4 Cu at 2.59 Å
I ×2 at 0.0501 0.5000 0.5824; neighbours 4 Cu at 2.59 Å
I ×2 at 0.1821 0.0000 0.4751; neighbours 4 Cu at 2.59 Å
I ×2 at 0.4977 0.0000 0.4216; neighbours 4 Cu at 2.59 Å
I ×2 at 0.1284 0.0000 0.3144; neighbours 4 Cu at 2.59 Å
I ×2 at 0.3131 0.5000 0.3680; neighbours 4 Cu at 2.59 Å
I ×2 at 0.4435 0.0000 0.2608; neighbours 4 Cu at 2.59 Å
I ×2 at 0.2581 0.5000 0.2072; neighbours 4 Cu at 2.59 Å
I ×2 at 0.3871 0.0000 0.1000; neighbours 4 Cu at 2.58–2.60 Å
I ×2 at 0.2017 0.5000 0.0465; neighbours 4 Cu at 2.57–2.63 Å
I ×2 at 0.0725 0.0000 0.1536; neighbours 4 Cu at 2.59 Å
Volume 999.3 Å³ per formula unit, formation energy -0.275 eV/atom